Crystal structure (calculated, machine-learned potential, ±0.05 eV per atom)

Sr8Rh5
Space group Pm-3m (No. 221), 13 atoms in the conventional cell
Cell: a = 7.233 Å
Sr ×8 at 0.7511 0.7511 0.2489; neighbours 5 Rh at 3.12–3.15 Å, 6 Sr at 3.60–3.63 Å
Rh ×1 at 0.5000 0.5000 0.5000; neighbours 8 Sr at 3.15 Å
Rh ×3 at 0.0000 0.0000 0.5000; neighbours 8 Sr at 3.13 Å
Rh ×1 at 0.0000 0.0000 0.0000; neighbours 8 Sr at 3.12 Å
Volume 378.4 Å³ per formula unit, formation energy −0.18 eV per formula unit